Relaxed crystal structures (computed, ±0.03 eV/atom)

### KAl3Si3O12
Space group Cc (No. 9), 76 atoms in the conventional cell
Cell: a = 5.240 Å, b = 9.063 Å, c = 20.102 Å, β = 96.53 °
K ×4 at 0.4936 0.5959 0.7415; neighbours 11 O at 2.67–3.48 Å
Al ×4 at 0.2846 0.0909 0.5025; neighbours 6 O at 1.82–1.97 Å
Al ×4 at 0.7259 0.0923 0.0029; neighbours 6 O at 1.78–1.99 Å
Al ×4 at 0.4613 0.9234 0.6366; neighbours 4 O at 1.72–1.74 Å
Si ×4 at 0.5372 0.9279 0.8653; neighbours 4 O at 1.59–1.64 Å
Si ×4 at 0.4474 0.2529 0.6391; neighbours 4 O at 1.60–1.66 Å
Si ×4 at 0.5542 0.2566 0.8655; neighbours 4 O at 1.60–1.63 Å
O ×4 at 0.3910 0.0934 0.6693; neighbours 1 Si at 1.61 Å, 1 Al at 1.73 Å, 2 K at 2.67–3.32 Å
O ×4 at 0.5575 0.0918 0.8327; neighbours 2 Si at 1.63 Å, 2 K at 3.09–3.30 Å
O ×4 at 0.2451 0.7925 0.6574; neighbours 1 Si at 1.60 Å, 1 Al at 1.72 Å, 1 K at 2.69 Å
O ×4 at 0.7715 0.8269 0.8443; neighbours 2 Si at 1.62 Å, 2 K at 3.18–3.48 Å
O ×4 at 0.3676 0.2514 0.5567; neighbours 1 Si at 1.66 Å, 2 Al at 1.84–1.88 Å
O ×4 at 0.6356 0.2476 0.9446; neighbours 1 Si at 1.60 Å, 2 Al at 1.86–1.97 Å
O ×4 at 0.7679 0.8716 0.6711; neighbours 1 Si at 1.61 Å, 1 Al at 1.74 Å, 2 K at 2.67–3.28 Å
O ×4 at 0.2680 0.8541 0.8316; neighbours 2 Si at 1.63 Å, 2 K at 3.09–3.26 Å
O ×4 at 0.4703 0.5469 0.5299; neighbours 1 O at 1.57 Å, 2 Al at 1.83 Å
O ×4 at 0.5212 0.5353 0.9637; neighbours 1 O at 1.57 Å, 2 Al at 1.89 Å
O ×4 at 0.4720 0.9517 0.5513; neighbours 3 Al at 1.74–1.82 Å
O ×4 at 0.5279 0.9456 0.9439; neighbours 1 Si at 1.59 Å, 2 Al at 1.86–1.99 Å
Volume 237.1 Å³ per formula unit, formation energy -3.044 eV/atom

### K2Al2Si3O10
Space group Fdd2 (No. 43), 136 atoms in the conventional cell
Cell: a = 16.790 Å, b = 18.028 Å, c = 6.468 Å
K ×16 at 0.3023 0.0661 0.3771; neighbours 10 O at 2.76–3.51 Å
Al ×16 at 0.2840 0.1515 0.8636; neighbours 4 O at 1.73–1.76 Å
Si ×8 at 0.2500 0.2500 0.2462; neighbours 4 O at 1.60–1.63 Å
Si ×16 at 0.3932 0.0277 0.8714; neighbours 4 O at 1.60–1.64 Å
O ×16 at 0.2922 0.1860 0.1142; neighbours 1 Si at 1.60 Å, 1 Al at 1.74 Å, 2 K at 2.76–3.51 Å
O ×16 at 0.3014 0.0552 0.8547; neighbours 1 Si at 1.62 Å, 1 Al at 1.76 Å, 3 K at 2.80–3.38 Å
O ×16 at 0.3506 0.1918 0.6869; neighbours 1 Si at 1.61 Å, 1 Al at 1.76 Å, 2 K at 3.13–3.41 Å
O ×16 at 0.4374 0.0804 0.0350; neighbours 1 Si at 1.60 Å, 1 Al at 1.73 Å, 1 K at 3.18 Å
O ×16 at 0.4326 0.0389 0.6411; neighbours 2 Si at 1.63 Å, 2 K at 2.82–3.30 Å
Volume 244.7 Å³ per formula unit, formation energy -3.158 eV/atom

### KAlSiO4
Space group P3 (No. 143), 7 atoms in the conventional cell
Cell: a = 5.076 Å, c = 5.109 Å
K ×1 at 0.6667 0.3333 0.5122; neighbours 9 O at 2.89–3.50 Å
Al ×1 at 0.3333 0.6667 0.9434; neighbours 3 O at 1.67 Å
Si ×1 at 0.0000 0.0000 0.0599; neighbours 4 O at 1.57–1.65 Å
O ×3 at 0.2824 0.3147 0.9369; neighbours 1 Si at 1.65 Å, 1 Al at 1.67 Å, 2 K at 2.89–3.50 Å
O ×1 at 0.0000 0.0000 0.3677; neighbours 1 Si at 1.57 Å, 3 K at 3.02 Å
Volume 114.0 Å³ per formula unit, formation energy -2.769 eV/atom

### KAlSiO4
Space group P31c (No. 159), 14 atoms in the conventional cell
Cell: a = 5.123 Å, c = 8.738 Å
K ×2 at 0.0000 0.0000 0.7524; neighbours 9 O at 2.92–2.96 Å
Al ×2 at 0.3333 0.6667 0.0595; neighbours 4 O at 1.73 Å
Si ×2 at 0.6667 0.3333 0.9419; neighbours 4 O at 1.61 Å
O ×2 at 0.6667 0.3333 0.7574; neighbours 1 Si at 1.61 Å, 1 Al at 1.73 Å, 3 K at 2.96 Å
O ×6 at 0.3741 0.3891 0.4999; neighbours 1 Si at 1.62 Å, 1 Al at 1.74 Å, 2 K at 2.92–2.95 Å
Volume 99.3 Å³ per formula unit, formation energy -3.171 eV/atom

### KAlSiO4
Space group P6_3 (No. 173), 14 atoms in the conventional cell
Cell: a = 5.123 Å, c = 8.741 Å
K ×2 at 0.0000 0.0000 0.7423; neighbours 9 O at 2.92–2.96 Å
Al ×2 at 0.3333 0.6667 0.0495; neighbours 4 O at 1.73 Å
Si ×2 at 0.6667 0.3333 0.9318; neighbours 4 O at 1.61 Å
O ×6 at 0.9850 0.6108 0.9899; neighbours 1 Si at 1.62 Å, 1 Al at 1.74 Å, 2 K at 2.92–2.95 Å
O ×2 at 0.6667 0.3333 0.7474; neighbours 1 Si at 1.61 Å, 1 Al at 1.73 Å, 3 K at 2.96 Å
Volume 99.3 Å³ per formula unit, formation energy -3.170 eV/atom

### K4Al3Si3O12
Space group P-43n (No. 218), 44 atoms in the conventional cell
Cell: a = 9.231 Å
K ×8 at 0.3161 0.6839 0.3161; neighbours 6 O at 2.73–2.91 Å
Al ×6 at 0.5000 0.0000 0.2500; neighbours 4 O at 1.74 Å
Si ×6 at 0.0000 0.5000 0.2500; neighbours 4 O at 1.62 Å
O ×24 at 0.3464 0.9751 0.3558; neighbours 1 Si at 1.62 Å, 1 Al at 1.74 Å, 2 K at 2.73–2.91 Å
Volume 393.3 Å³ per formula unit, formation energy -3.007 eV/atom

### KAlSi2O6
Space group C222_1 (No. 20), 80 atoms in the conventional cell
Cell: a = 10.462 Å, b = 10.512 Å, c = 10.141 Å
K ×4 at 0.5000 0.1984 0.7500; neighbours 10 O at 2.58–3.47 Å
K ×4 at 0.2078 0.0000 0.0000; neighbours 10 O at 2.66–3.33 Å
Al ×8 at 0.6020 0.7499 0.5632; neighbours 4 O at 1.73–1.75 Å
Si ×8 at 0.7544 0.8840 0.8126; neighbours 4 O at 1.59–1.64 Å
Si ×4 at 0.5000 0.5484 0.7500; neighbours 4 O at 1.60–1.63 Å
Si ×4 at 0.5701 0.0000 0.0000; neighbours 4 O at 1.60–1.64 Å
O ×8 at 0.5017 0.6286 0.6160; neighbours 1 Si at 1.60 Å, 1 Al at 1.74 Å, 1 K at 2.83 Å
O ×8 at 0.6594 0.9959 0.8675; neighbours 2 Si at 1.64 Å, 1 K at 2.96 Å
O ×8 at 0.6971 0.7055 0.4294; neighbours 1 Si at 1.60 Å, 1 Al at 1.75 Å, 2 K at 2.93–3.33 Å
O ×8 at 0.6917 0.8081 0.6929; neighbours 1 Si at 1.59 Å, 1 Al at 1.73 Å, 2 K at 3.00–3.47 Å
O ×8 at 0.5159 0.8749 0.4927; neighbours 1 Si at 1.60 Å, 1 Al at 1.75 Å, 2 K at 2.58–3.18 Å
O ×8 at 0.8766 0.9543 0.7428; neighbours 2 Si at 1.63 Å, 2 K at 2.66–2.98 Å
Volume 139.4 Å³ per formula unit, formation energy -3.166 eV/atom

### K3Al3Si3O16
Space group P1 (No. 1), 50 atoms in the conventional cell
Cell: a = 9.214 Å, b = 9.241 Å, c = 9.283 Å, α = 89.86 °, β = 89.80 °, γ = 89.77 °
K ×1 at 0.7357 0.2988 0.2745; neighbours 8 O at 2.64–3.30 Å
K ×1 at 0.3386 0.3088 0.6755; neighbours 8 O at 2.66–3.28 Å
K ×1 at 0.7194 0.6913 0.6734; neighbours 9 O at 2.67–3.35 Å
K ×1 at 0.2171 0.8127 0.7950; neighbours 8 O at 2.66–3.31 Å
K ×1 at 0.2264 0.2013 0.1827; neighbours 7 O at 2.67–3.06 Å
K ×1 at 0.8297 0.8076 0.1934; neighbours 7 O at 2.66–2.87 Å
Al ×1 at 0.5316 0.2542 0.9810; neighbours 4 O at 1.73–1.74 Å
Al ×1 at 0.5256 0.7565 0.9888; neighbours 4 O at 1.72–1.76 Å
Al ×1 at 0.0299 0.5014 0.7339; neighbours 4 O at 1.73–1.74 Å
Al ×1 at 0.0317 0.5080 0.2353; neighbours 4 O at 1.72–1.75 Å
Al ×1 at 0.2787 0.9991 0.4840; neighbours 4 O at 1.73–1.74 Å
Al ×1 at 0.7777 0.0087 0.4907; neighbours 4 O at 1.72–1.75 Å
Si ×1 at 0.0268 0.2554 0.4868; neighbours 4 O at 1.61–1.62 Å
Si ×1 at 0.0317 0.7541 0.4849; neighbours 4 O at 1.61 Å
Si ×1 at 0.5269 0.0033 0.7352; neighbours 4 O at 1.61–1.63 Å
Si ×1 at 0.5298 0.0058 0.2357; neighbours 4 O at 1.61–1.63 Å
Si ×1 at 0.2788 0.5031 0.9816; neighbours 4 O at 1.61–1.63 Å
Si ×1 at 0.7807 0.5067 0.9867; neighbours 4 O at 1.60–1.64 Å
O ×1 at 0.5462 0.1487 0.8284; neighbours 1 Si at 1.61 Å, 1 Al at 1.73 Å, 1 K at 2.80 Å
O ×1 at 0.5529 0.8649 0.1368; neighbours 1 Si at 1.61 Å, 1 Al at 1.72 Å, 1 K at 2.66 Å
O ×1 at 0.0141 0.3532 0.3417; neighbours 1 Si at 1.62 Å, 1 Al at 1.74 Å, 2 K at 2.69–2.82 Å
O ×1 at 0.0059 0.6536 0.6257; neighbours 1 Si at 1.62 Å, 1 Al at 1.74 Å, 2 K at 2.70–2.91 Å
O ×1 at 0.0572 0.3498 0.6286; neighbours 1 Si at 1.61 Å, 1 Al at 1.73 Å, 1 K at 2.66 Å
O ×1 at 0.0426 0.6635 0.3373; neighbours 1 Si at 1.61 Å, 1 Al at 1.73 Å, 1 K at 2.72 Å
O ×1 at 0.6768 0.3690 0.0053; neighbours 1 Si at 1.60 Å, 1 Al at 1.73 Å, 1 K at 2.64 Å
O ×1 at 0.3763 0.6455 0.0023; neighbours 1 Si at 1.61 Å, 1 Al at 1.72 Å, 1 K at 2.87 Å
O ×1 at 0.5151 0.1520 0.1385; neighbours 1 Si at 1.63 Å, 1 Al at 1.74 Å, 2 K at 2.73–2.76 Å
O ×1 at 0.5022 0.8598 0.8333; neighbours 1 Si at 1.62 Å, 1 Al at 1.74 Å, 2 K at 2.69–2.93 Å
O ×1 at 0.3728 0.3555 0.9617; neighbours 1 Si at 1.62 Å, 1 Al at 1.74 Å, 2 K at 2.71–2.84 Å
O ×1 at 0.6858 0.6554 0.9659; neighbours 1 Si at 1.64 Å, 1 Al at 1.76 Å, 2 K at 2.75–2.87 Å
O ×1 at 0.3808 0.0245 0.6396; neighbours 1 Si at 1.63 Å, 1 Al at 1.74 Å, 2 K at 2.68–2.86 Å
O ×1 at 0.6746 0.0230 0.3332; neighbours 1 Si at 1.62 Å, 1 Al at 1.75 Å, 2 K at 2.67–2.77 Å
O ×1 at 0.6678 0.9740 0.6371; neighbours 1 Si at 1.61 Å, 1 Al at 1.72 Å, 1 K at 2.67 Å
O ×1 at 0.3831 0.9944 0.3292; neighbours 1 Si at 1.61 Å, 1 Al at 1.73 Å, 1 K at 2.75 Å
O ×1 at 0.8805 0.4915 0.8458; neighbours 1 Si at 1.60 Å, 1 Al at 1.73 Å, 1 K at 2.86 Å
O ×1 at 0.1752 0.4785 0.1191; neighbours 1 Si at 1.61 Å, 1 Al at 1.72 Å, 1 K at 2.67 Å
O ×1 at 0.8745 0.1695 0.5012; neighbours 1 Si at 1.62 Å, 1 Al at 1.74 Å, 1 K at 2.74 Å
O ×1 at 0.1790 0.8434 0.5121; neighbours 1 Si at 1.61 Å, 1 Al at 1.73 Å, 1 K at 2.66 Å
O ×1 at 0.8905 0.8587 0.4699; neighbours 1 Si at 1.62 Å, 1 Al at 1.74 Å, 2 K at 2.67–2.90 Å
O ×1 at 0.1654 0.1495 0.4645; neighbours 1 Si at 1.62 Å, 1 Al at 1.74 Å, 2 K at 2.72–2.93 Å
O ×1 at 0.8713 0.5240 0.1350; neighbours 1 Si at 1.62 Å, 1 Al at 1.75 Å, 2 K at 2.70–2.75 Å
O ×1 at 0.1882 0.5261 0.8332; neighbours 1 Si at 1.63 Å, 1 Al at 1.74 Å, 2 K at 2.68–2.84 Å
O ×1 at 0.8719 0.8142 0.8959; neighbours 3 K at 2.75–3.31 Å
O ×1 at 0.5108 0.6762 0.4306; neighbours 1 O at 1.26 Å, 1 K at 2.97 Å
O ×1 at 0.9399 0.1387 0.0294; neighbours 1 O at 1.27 Å, 2 K at 3.06–3.30 Å
O ×1 at 0.3968 0.6297 0.3716; neighbours 2 O at 1.26 Å
O ×1 at 0.6813 0.3426 0.5839; neighbours 3 K at 2.94–3.35 Å
O ×1 at 0.9102 0.1375 0.8957; neighbours 2 O at 1.26–1.27 Å
O ×1 at 0.3471 0.5119 0.4195; neighbours 1 O at 1.26 Å, 1 K at 3.03 Å
O ×1 at 0.0031 0.0808 0.8139; neighbours 1 O at 1.26 Å, 1 K at 3.17 Å
Volume 395.2 Å³ per formula unit, formation energy -2.476 eV/atom